## Crystal structures (calculated, ±0.05 eV/atom)

LiZn2Al4O8
Space group Imm2 (No. 44), 30 atoms in the conventional cell
Cell: a = 5.602 Å, b = 5.727 Å, c = 9.247 Å
Li ×2 at 0.5000 0.0000 0.4125; neighbours 4 O at 1.79–1.86 Å
Al ×2 at 0.5000 0.5000 0.3686; neighbours 4 O at 1.85–1.91 Å
Al ×4 at 0.7447 0.5000 0.7004; neighbours 5 O at 1.83–1.97 Å
Al ×2 at 0.5000 0.0000 0.6566; neighbours 4 O at 1.77–1.83 Å
Zn ×4 at 0.0000 0.2335 0.4787; neighbours 5 O at 2.02–2.17 Å
O ×4 at 0.2545 0.5000 0.5026; neighbours 2 Al at 1.83–1.85 Å, 2 Zn at 2.10 Å
O ×4 at 0.5000 0.7854 0.2611; neighbours 1 Li at 1.86 Å, 3 Al at 1.91–1.97 Å
O ×4 at 0.5000 0.2860 0.7448; neighbours 3 Al at 1.83–1.88 Å, 1 Zn at 2.17 Å
O ×4 at 0.2541 0.0000 0.5362; neighbours 1 Al at 1.77 Å, 1 Li at 1.79 Å, 2 Zn at 2.02 Å
Volume 148.4 Å³ per formula unit, formation energy -2.520 eV/atom

RbKMg14O15
Space group Pmm2 (No. 25), 31 atoms in the conventional cell
Cell: a = 4.126 Å, b = 8.419 Å, c = 10.116 Å
K ×1 at 0.0000 0.0000 0.9081; neighbours 8 O at 2.35–3.05 Å
Rb ×1 at 0.0000 0.5000 0.4451; neighbours 10 O at 2.50–3.73 Å
Mg ×1 at 0.0000 0.5000 0.9903; neighbours 6 O at 2.00–2.06 Å
Mg ×1 at 0.0000 0.0000 0.4748; neighbours 5 O at 2.04–2.09 Å
Mg ×2 at 0.5000 0.7653 0.9977; neighbours 6 O at 2.00–2.24 Å
Mg ×2 at 0.5000 0.7405 0.5669; neighbours 5 O at 2.03–2.26 Å
Mg ×1 at 0.5000 0.0000 0.7000; neighbours 3 O at 1.92–1.97 Å
Mg ×1 at 0.5000 0.5000 0.7807; neighbours 6 O at 1.98–2.40 Å
Mg ×1 at 0.5000 0.0000 0.2269; neighbours 5 O at 1.98–2.17 Å
Mg ×1 at 0.5000 0.5000 0.1826; neighbours 5 O at 2.03–2.06 Å
Mg ×2 at 0.0000 0.7233 0.7729; neighbours 5 O at 1.89–2.17 Å
Mg ×2 at 0.0000 0.7578 0.1901; neighbours 5 O at 2.06–2.20 Å
O ×1 at 0.0000 0.5000 0.7891; neighbours 5 Mg at 1.89–2.06 Å, 1 Rb at 3.48 Å
O ×1 at 0.0000 0.0000 0.2730; neighbours 5 Mg at 2.04–2.20 Å
O ×1 at 0.0000 0.5000 0.1909; neighbours 5 Mg at 2.03–2.17 Å, 1 Rb at 2.57 Å
O ×2 at 0.5000 0.7850 0.7766; neighbours 6 Mg at 1.97–2.40 Å, 2 K at 3.05 Å
O ×2 at 0.5000 0.7422 0.2132; neighbours 5 Mg at 2.06–2.19 Å, 2 Rb at 3.73 Å
O ×1 at 0.5000 0.0000 0.0311; neighbours 3 Mg at 1.98–2.00 Å, 2 K at 2.41 Å
O ×1 at 0.5000 0.5000 0.9823; neighbours 6 Mg at 2.03–2.24 Å
O ×1 at 0.5000 0.0000 0.5101; neighbours 5 Mg at 1.92–2.26 Å
O ×1 at 0.5000 0.5000 0.5855; neighbours 3 Mg at 1.98–2.03 Å, 2 Rb at 2.50 Å
O ×2 at 0.0000 0.7371 0.9869; neighbours 5 Mg at 2.00–2.17 Å, 1 K at 2.35 Å
O ×2 at 0.0000 0.7958 0.5855; neighbours 4 Mg at 1.99–2.12 Å, 1 Rb at 2.87 Å
Volume 351.4 Å³ per formula unit, formation energy -2.632 eV/atom

PrSClO4
Space group P2_1/c (No. 14), 28 atoms in the conventional cell
Cell: a = 6.639 Å, b = 8.012 Å, c = 8.474 Å, β = 114.00 °
Pr ×4 at 0.8862 0.3054 0.7756; neighbours 7 O at 2.39–3.21 Å, 3 Cl at 2.87–2.89 Å
S ×4 at 0.7211 0.5828 0.4340; neighbours 4 O at 1.45–1.50 Å
Cl ×4 at 0.7672 0.4648 0.0282; neighbours 3 Pr at 2.87–2.89 Å
O ×4 at 0.4961 0.1570 0.1274; neighbours 1 S at 1.45 Å, 1 Pr at 2.39 Å
O ×4 at 0.8715 0.6856 0.3855; neighbours 1 S at 1.48 Å, 2 Pr at 2.50–2.83 Å
O ×4 at 0.8240 0.9173 0.1280; neighbours 1 S at 1.50 Å, 2 Pr at 2.50 Å
O ×4 at 0.7107 0.0900 0.8766; neighbours 1 S at 1.46 Å, 2 Pr at 2.42–3.21 Å
Volume 102.9 Å³ per formula unit, formation energy -2.485 eV/atom

Pr5Ag2Al4Ge4
Space group Amm2 (No. 38), 30 atoms in the conventional cell
Cell: a = 4.155 Å, b = 4.304 Å, c = 37.812 Å
Pr ×2 at 0.5000 0.0000 0.0050; neighbours 2 Ge at 3.20 Å, 8 Al at 3.20–3.31 Å, 2 Ag at 3.41 Å, 8 Pr at 4.16–4.65 Å
Pr ×2 at 0.5000 0.0000 0.3959; neighbours 4 Ge at 3.21 Å, 6 Ag at 3.23–3.31 Å, 2 Al at 3.42 Å, 8 Pr at 4.16–4.65 Å
Pr ×2 at 0.5000 0.5000 0.2979; neighbours 4 Ag at 3.24 Å, 2 Al at 3.25 Å, 6 Ge at 3.25–3.29 Å, 8 Pr at 4.16–4.30 Å
Pr ×2 at 0.5000 0.0000 0.1995; neighbours 6 Ge at 3.21–3.24 Å, 6 Al at 3.22–3.23 Å, 8 Pr at 4.16–4.30 Å
Pr ×2 at 0.5000 0.5000 0.1020; neighbours 6 Ge at 3.21–3.24 Å, 6 Al at 3.23–3.27 Å, 8 Pr at 4.16–4.30 Å
Al ×2 at 0.0000 0.5000 0.2320; neighbours 3 Ge at 2.47 Å, 6 Pr at 3.23 Å
Al ×2 at 0.0000 0.0000 0.1345; neighbours 3 Ge at 2.46 Å, 6 Pr at 3.22 Å
Al ×2 at 0.0000 0.5000 0.0354; neighbours 2 Ge at 2.51 Å, 1 Al at 2.56 Å, 6 Pr at 3.20–3.27 Å
Al ×2 at 0.0000 0.0000 0.4678; neighbours 2 Ag at 2.51 Å, 1 Al at 2.56 Å, 6 Pr at 3.31–3.42 Å
Ag ×2 at 0.0000 0.5000 0.4335; neighbours 2 Al at 2.51 Å, 1 Ge at 2.57 Å, 6 Pr at 3.31–3.41 Å
Ag ×2 at 0.0000 0.0000 0.3306; neighbours 3 Ge at 2.52 Å, 6 Pr at 3.23 Å
Ge ×2 at 0.0000 0.5000 0.3655; neighbours 3 Ag at 2.52–2.57 Å, 6 Pr at 3.21–3.29 Å
Ge ×2 at 0.0000 0.0000 0.2640; neighbours 2 Al at 2.47 Å, 1 Ag at 2.52 Å, 6 Pr at 3.21–3.25 Å
Ge ×2 at 0.0000 0.5000 0.1667; neighbours 3 Al at 2.47 Å, 6 Pr at 3.21–3.24 Å
Ge ×2 at 0.0000 0.0000 0.0694; neighbours 3 Al at 2.46–2.51 Å, 6 Pr at 3.20–3.24 Å
Volume 338.1 Å³ per formula unit, formation energy -0.671 eV/atom

LiMnO7
Space group P1 (No. 1), 18 atoms in the conventional cell
Cell: a = 5.607 Å, b = 6.925 Å, c = 7.221 Å, α = 65.98 °, β = 80.37 °, γ = 86.69 °
Li ×1 at 0.2378 0.4503 0.8264; neighbours 4 O at 1.92–2.12 Å
Li ×1 at 0.6960 0.3069 0.1002; neighbours 4 O at 1.94–2.12 Å
Mn ×1 at 0.7682 0.6844 0.6715; neighbours 4 O at 1.59–1.66 Å
Mn ×1 at 0.1946 0.2701 0.3212; neighbours 4 O at 1.59–1.65 Å
O ×1 at 0.7128 0.8742 0.7441; neighbours 1 Mn at 1.60 Å
O ×1 at 0.9481 0.7658 0.4599; neighbours 1 Mn at 1.59 Å
O ×1 at 0.3076 0.0429 0.4309; neighbours 1 Mn at 1.59 Å
O ×1 at 0.8938 0.4875 0.8478; neighbours 1 Mn at 1.66 Å, 2 Li at 1.92–1.94 Å
O ×1 at 0.2032 0.4011 0.4579; neighbours 1 Mn at 1.60 Å
O ×1 at 0.3604 0.3905 0.0928; neighbours 1 Mn at 1.65 Å, 2 Li at 1.94–2.03 Å
O ×1 at 0.5196 0.6025 0.6410; neighbours 1 Mn at 1.62 Å, 1 Li at 1.93 Å
O ×1 at 0.9187 0.2460 0.2953; neighbours 1 Mn at 1.61 Å, 1 Li at 1.94 Å
O ×1 at 0.6090 0.8451 0.1789; neighbours 2 O at 1.25–1.28 Å
O ×1 at 0.7483 0.0076 0.0870; neighbours 1 O at 1.28 Å, 1 Li at 2.12 Å
O ×1 at 0.2709 0.1191 0.9192; neighbours 1 O at 1.28 Å, 1 Li at 2.12 Å
O ×1 at 0.6985 0.6745 0.1814; neighbours 1 O at 1.25 Å
O ×1 at 0.2013 0.0142 0.8273; neighbours 2 O at 1.25–1.28 Å
O ×1 at 0.2105 0.8172 0.9172; neighbours 1 O at 1.25 Å
Volume 126.2 Å³ per formula unit, formation energy -0.738 eV/atom

Na6Mn3P4O16
Space group Cc (No. 9), 116 atoms in the conventional cell
Cell: a = 20.612 Å, b = 6.504 Å, c = 10.665 Å, β = 90.72 °
Na ×4 at 0.5816 0.7106 0.5223; neighbours 6 O at 2.34–2.74 Å
Na ×4 at 0.5607 0.5035 0.2772; neighbours 6 O at 2.29–2.92 Å
Na ×4 at 0.7603 0.7570 0.4683; neighbours 5 O at 2.28–2.60 Å
Na ×4 at 0.9247 0.9834 0.3255; neighbours 6 O at 2.29–2.51 Å
Na ×4 at 0.9327 0.2073 0.0748; neighbours 5 O at 2.27–2.61 Å
Na ×4 at 0.9981 0.4719 0.7738; neighbours 6 O at 2.32–2.56 Å
Mn ×4 at 0.6513 0.9856 0.2360; neighbours 6 O at 2.06–2.37 Å
Mn ×4 at 0.7242 0.2511 0.4811; neighbours 5 O at 2.08–2.13 Å
Mn ×4 at 0.8333 0.5077 0.2114; neighbours 5 O at 2.07–2.25 Å
P ×4 at 0.5753 0.8150 0.9861; neighbours 4 O at 1.54 Å
P ×4 at 0.7929 0.0018 0.2346; neighbours 4 O at 1.54 Å
P ×4 at 0.9387 0.2390 0.5433; neighbours 4 O at 1.52–1.58 Å
P ×4 at 0.6981 0.4858 0.2282; neighbours 4 O at 1.51–1.56 Å
O ×4 at 0.6264 0.6421 0.9872; neighbours 1 P at 1.54 Å, 1 Mn at 2.13 Å, 2 Na at 2.50–2.77 Å
O ×4 at 0.6578 0.6724 0.2602; neighbours 1 P at 1.51 Å, 1 Mn at 2.06 Å, 1 Na at 2.29 Å
O ×4 at 0.6518 0.6938 0.7022; neighbours 1 P at 1.53 Å, 1 Mn at 2.12 Å, 2 Na at 2.39–2.42 Å
O ×4 at 0.8400 0.8178 0.7154; neighbours 1 P at 1.54 Å, 1 Mn at 2.12 Å, 2 Na at 2.45 Å
O ×4 at 0.5656 0.9030 0.1193; neighbours 1 P at 1.55 Å, 1 Mn at 2.21 Å, 2 Na at 2.32–2.74 Å
O ×4 at 0.7480 0.9736 0.1183; neighbours 1 P at 1.55 Å, 2 Mn at 2.12–2.37 Å, 1 Na at 2.39 Å
O ×4 at 0.6008 0.9925 0.9037; neighbours 1 P at 1.55 Å, 1 Mn at 2.09 Å, 2 Na at 2.34–2.52 Å
O ×4 at 0.7442 0.0358 0.3422; neighbours 1 P at 1.55 Å, 2 Mn at 2.08–2.24 Å, 1 Na at 2.28 Å
O ×4 at 0.8830 0.0944 0.5124; neighbours 1 P at 1.52 Å, 2 Na at 2.30 Å
O ×4 at 0.9837 0.1409 0.6461; neighbours 1 P at 1.56 Å, 5 Na at 2.30–2.61 Å
O ×4 at 0.5122 0.7271 0.9296; neighbours 1 P at 1.54 Å, 4 Na at 2.27–2.51 Å
O ×4 at 0.8319 0.1902 0.7724; neighbours 1 P at 1.54 Å, 1 Mn at 2.07 Å, 2 Na at 2.29–2.60 Å
O ×4 at 0.9783 0.2751 0.4233; neighbours 1 P at 1.54 Å, 4 Na at 2.33–2.92 Å
O ×4 at 0.7480 0.4555 0.3364; neighbours 1 P at 1.55 Å, 2 Mn at 2.10–2.25 Å, 1 Na at 2.42 Å
O ×4 at 0.7432 0.5130 0.1125; neighbours 1 P at 1.56 Å, 2 Mn at 2.11 Å, 1 Na at 2.36 Å
O ×4 at 0.9139 0.5514 0.0995; neighbours 1 P at 1.58 Å, 1 Mn at 2.08 Å, 2 Na at 2.29–2.53 Å
Volume 357.4 Å³ per formula unit, formation energy -2.460 eV/atom

Ca3B6O20
Space group C2/c (No. 15), 116 atoms in the conventional cell
Cell: a = 15.020 Å, b = 9.022 Å, c = 12.464 Å, β = 122.37 °
Ca ×4 at 0.5000 0.5351 0.2500; neighbours 8 O at 2.37–2.65 Å
Ca ×8 at 0.4550 0.2051 0.0242; neighbours 9 O at 2.28–2.95 Å
B ×8 at 0.8751 0.0145 0.3428; neighbours 3 O at 1.33–1.43 Å
B ×8 at 0.6921 0.9643 0.1913; neighbours 4 O at 1.40–1.50 Å
B ×8 at 0.8275 0.8258 0.1816; neighbours 4 O at 1.39–1.54 Å
O ×8 at 0.7711 0.0336 0.3020; neighbours 2 B at 1.37–1.40 Å
O ×8 at 0.9020 0.8780 0.3084; neighbours 2 B at 1.43 Å, 2 Ca at 2.42–2.57 Å
O ×8 at 0.8684 0.2886 0.6405; neighbours 1 B at 1.43 Å, 1 O at 1.55 Å, 1 Ca at 2.41 Å
O ×8 at 0.6060 0.0569 0.0870; neighbours 1 B at 1.50 Å, 1 O at 1.54 Å, 2 Ca at 2.38–2.64 Å
O ×8 at 0.3528 0.7377 0.1217; neighbours 1 O at 1.20 Å, 1 Ca at 2.65 Å
O ×8 at 0.5858 0.9470 0.1660; neighbours 1 B at 1.46 Å, 1 O at 1.54 Å, 2 Ca at 2.51–2.95 Å
O ×8 at 0.7225 0.8484 0.1397; neighbours 2 B at 1.39–1.43 Å, 1 Ca at 2.38 Å
O ×8 at 0.6342 0.3710 0.4067; neighbours 1 B at 1.54 Å, 1 O at 1.55 Å, 2 Ca at 2.42–2.45 Å
O ×8 at 0.8380 0.6383 0.5799; neighbours 1 O at 1.20 Å
O ×8 at 0.4505 0.6166 0.3921; neighbours 1 B at 1.33 Å, 2 Ca at 2.28–2.37 Å
Volume 356.6 Å³ per formula unit, formation energy -1.958 eV/atom

MgFe10O16F4
Space group P1 (No. 1), 31 atoms in the conventional cell
Cell: a = 4.922 Å, b = 5.484 Å, c = 12.297 Å, α = 100.19 °, β = 90.43 °, γ = 91.85 °
Mg ×1 at 0.5180 0.0956 0.9016; neighbours 4 O at 1.93–2.10 Å, 2 F at 1.96–2.00 Å
Fe ×1 at 0.4393 0.5638 0.0216; neighbours 4 O at 1.83–1.99 Å, 1 F at 2.01 Å
Fe ×1 at 0.4928 0.8719 0.5843; neighbours 5 O at 1.89–2.19 Å, 1 F at 2.19 Å
Fe ×1 at 0.5150 0.5915 0.7706; neighbours 3 O at 1.82–1.86 Å, 2 F at 2.08–2.22 Å
Fe ×1 at 0.5210 0.0958 0.3933; neighbours 5 O at 1.83–1.94 Å, 1 F at 2.28 Å
Fe ×1 at 0.5314 0.3008 0.1993; neighbours 5 O at 1.81–1.99 Å, 1 F at 2.33 Å
Fe ×1 at 0.9865 0.3916 0.5946; neighbours 5 O at 1.94–2.12 Å, 1 F at 1.99 Å
Fe ×1 at 0.9680 0.8218 0.2003; neighbours 5 O at 1.86–2.24 Å, 1 F at 2.01 Å
Fe ×1 at 0.0375 0.1939 0.7970; neighbours 5 O at 1.76–2.00 Å, 1 F at 2.29 Å
Fe ×1 at 0.9810 0.6426 0.4060; neighbours 4 O at 1.87–2.14 Å, 2 F at 2.04–2.07 Å
Fe ×1 at 0.0267 0.0365 0.0080; neighbours 5 O at 1.81–1.95 Å, 1 F at 2.33 Å
O ×1 at 0.8367 0.4263 0.7421; neighbours 3 Fe at 1.85–1.94 Å
O ×1 at 0.8291 0.0878 0.1330; neighbours 3 Fe at 1.81–1.99 Å
O ×1 at 0.8173 0.8844 0.3400; neighbours 3 Fe at 1.86–1.94 Å
O ×1 at 0.8660 0.2628 0.9376; neighbours 2 Fe at 1.83–1.91 Å, 1 Mg at 1.93 Å
O ×1 at 0.8123 0.6693 0.5446; neighbours 3 Fe at 1.89–1.97 Å
O ×1 at 0.6730 0.1634 0.5325; neighbours 3 Fe at 1.83–2.01 Å
O ×1 at 0.6753 0.3717 0.3380; neighbours 3 Fe at 1.81–2.14 Å
O ×1 at 0.6681 0.5799 0.1471; neighbours 3 Fe at 1.87–1.98 Å
O ×1 at 0.3142 0.6090 0.6477; neighbours 3 Fe at 1.82–2.01 Å
O ×1 at 0.3421 0.0567 0.2559; neighbours 3 Fe at 1.85–2.24 Å
O ×1 at 0.3550 0.4043 0.8663; neighbours 3 Fe at 1.86–2.00 Å, 1 Mg at 2.01 Å
O ×1 at 0.3542 0.2374 0.0566; neighbours 3 Fe at 1.92–1.95 Å, 1 Mg at 2.10 Å
O ×1 at 0.3119 0.8531 0.4466; neighbours 3 Fe at 1.87–1.97 Å
O ×1 at 0.1624 0.9335 0.8631; neighbours 2 Fe at 1.88–1.90 Å, 1 Mg at 1.95 Å
O ×1 at 0.1514 0.7634 0.0570; neighbours 3 Fe at 1.83–1.97 Å
O ×1 at 0.1850 0.1188 0.6656; neighbours 3 Fe at 1.76–2.19 Å
F ×1 at 0.6523 0.7866 0.9369; neighbours 1 Mg at 1.96 Å, 3 Fe at 2.01–2.33 Å
F ×1 at 0.6569 0.9432 0.7535; neighbours 1 Mg at 2.00 Å, 3 Fe at 2.08–2.29 Å
F ×1 at 0.1684 0.3468 0.4491; neighbours 3 Fe at 1.99–2.28 Å
F ×1 at 0.1651 0.5494 0.2540; neighbours 3 Fe at 2.01–2.33 Å
Volume 326.5 Å³ per formula unit, formation energy -1.713 eV/atom